## Relaxed crystal structures (calculated, from a machine-learned potential, ±0.05 eV per atom)

Tl2SeO4
Space group Pnma (No. 62), 28 atoms in the conventional cell
Cell: a = 7.882 Å, b = 5.794 Å, c = 11.289 Å
Tl ×4 at 0.6816 0.7500 0.4089
Tl ×4 at 0.4685 0.7500 0.7727
Se ×4 at 0.7170 0.7500 0.0715
O ×4 at 0.5237 0.7500 0.1248
O ×4 at 0.7181 0.7500 0.9256
O ×8 at 0.1830 0.4842 0.8844
Volume 128.9 Å³ per formula unit, formation energy -6.43 eV per formula unit

NaLiH10B2N2
Space group Pca2_1 (No. 29), 64 atoms in the conventional cell
Cell: a = 14.226 Å, b = 7.031 Å, c = 5.267 Å
Na ×4 at 0.8313 0.2074 0.4288
Li ×4 at 0.8243 0.6934 0.0703
B ×4 at 0.6589 0.8238 0.0416
B ×4 at 0.8600 0.3487 0.9430
H ×4 at 0.5386 0.7369 0.2591
H ×4 at 0.5803 0.9390 0.3468
H ×4 at 0.7291 0.9198 0.0854
H ×4 at 0.6854 0.6653 0.9713
H ×4 at 0.6180 0.8967 0.8581
H ×4 at 0.9912 0.2437 0.7975
H ×4 at 0.9619 0.4440 0.6717
H ×4 at 0.7927 0.4362 0.8550
H ×4 at 0.8312 0.1915 0.0111
H ×4 at 0.8859 0.4353 0.1366
N ×4 at 0.5999 0.8075 0.2869
N ×4 at 0.9350 0.3198 0.7369
Volume 131.7 Å³ per formula unit, formation energy -6.47 eV per formula unit

CdAl2Se4
Space group Fd-3m (No. 227), 56 atoms in the conventional cell, origin choice 2
Cell: a = 10.763 Å
Al ×16 at 0.7500 0.2500 0.0000
Cd ×8 at 0.8750 0.3750 0.3750
Se ×32 at 0.7634 0.4866 0.9866
Volume 155.9 Å³ per formula unit, formation energy -6.79 eV per formula unit
Same arrangement of atoms: Li2ZnCl4, CrGa2S4, SrSc2O4, ZnIn2Se4

K2Co2Fe2C12N12O
Space group P2/m (No. 10), 31 atoms in the conventional cell
Cell: a = 7.046 Å, b = 6.929 Å, c = 9.881 Å, β = 90.09 °
K ×2 at 0.9975 0.0000 0.2751
Fe ×1 at 0.0000 0.5000 0.0000
Fe ×1 at 0.5000 0.0000 0.5000
Co ×1 at 0.0000 0.5000 0.5000
Co ×1 at 0.5000 0.0000 0.0000
C ×4 at 0.8056 0.6895 0.0011
C ×4 at 0.3099 0.8071 0.5010
C ×2 at 0.0002 0.5000 0.8096
C ×2 at 0.5002 0.0000 0.6934
N ×4 at 0.3127 0.1928 0.0012
N ×4 at 0.8133 0.3058 0.5012
N ×2 at 0.0006 0.5000 0.6917
N ×2 at 0.4997 0.0000 0.8111
O ×1 at 0.0000 0.0000 0.0000
Volume 482.4 Å³ per formula unit, formation energy 5.66 eV per formula unit

CaSm4H4O8
Space group Pm (No. 6), 17 atoms in the conventional cell
Cell: a = 5.704 Å, b = 3.614 Å, c = 10.818 Å, β = 96.38 °
Ca ×1 at 0.4545 0.0000 0.9687
Sm ×1 at 0.8874 0.0000 0.8251
Sm ×1 at 0.6096 0.0000 0.3549
Sm ×1 at 0.3871 0.5000 0.6381
Sm ×1 at 0.1045 0.5000 0.1682
H ×1 at 0.8423 0.0000 0.5919
H ×1 at 0.7384 0.0000 0.1287
H ×1 at 0.2825 0.5000 0.8699
H ×1 at 0.1559 0.5000 0.4016
O ×1 at 0.8423 0.0000 0.0635
O ×1 at 0.8340 0.5000 0.3269
O ×1 at 0.5813 0.5000 0.8362
O ×1 at 0.6703 0.0000 0.5891
O ×1 at 0.3296 0.5000 0.4107
O ×1 at 0.3875 0.0000 0.1693
O ×1 at 0.1760 0.0000 0.6789
O ×1 at 0.1669 0.5000 0.9307
Volume 221.6 Å³ per formula unit, formation energy -43.51 eV per formula unit

YFeO3
Space group P6_3cm (No. 185), 30 atoms in the conventional cell
Cell: a = 6.049 Å, c = 11.673 Å
Y ×4 at 0.3333 0.6667 0.7341
Y ×2 at 0.0000 0.0000 0.2761
Fe ×6 at 0.0000 0.3341 0.0011
O ×4 at 0.3333 0.6667 0.5190
O ×2 at 0.0000 0.0000 0.4793
O ×6 at 0.0000 0.6404 0.3384
O ×6 at 0.0000 0.6933 0.6650
Volume 61.7 Å³ per formula unit, formation energy -14.38 eV per formula unit
Same arrangement of atoms: TmFeO3, EuInO3, TmGaO3, DyGaO3

Mg23Ce6As
Space group Fm-3m (No. 225), 120 atoms in the conventional cell
Cell: a = 14.481 Å
Ce ×24 at 0.0000 0.0000 0.2954
Mg ×32 at 0.6704 0.6704 0.3296
Mg ×32 at 0.8783 0.8783 0.1217
Mg ×24 at 0.7500 0.2500 0.0000
Mg ×4 at 0.0000 0.0000 0.0000
As ×4 at 0.0000 0.0000 0.5000
Volume 759.1 Å³ per formula unit, formation energy -6.60 eV per formula unit
Same arrangement of atoms: Zr6Zn23Si

Ba6Ti7Nb9O42
Space group P1 (No. 1), 64 atoms in the conventional cell
Cell: a = 9.026 Å, b = 9.044 Å, c = 11.743 Å, α = 90.07 °, β = 90.01 °, γ = 119.91 °
Ba: neighbours 13 O at 2.72–3.64 Å
Ti: neighbours 6 O at 1.80–2.13 Å
Nb: neighbours 6 O at 1.83–2.14 Å
O: neighbours 0 to 3 Ti at 1.80–2.13 Å, 1 to 3 Ba at 2.72–3.64 Å, 0 to 2 Nb at 1.83–2.14 Å
Volume 830.8 Å³ per formula unit, formation energy -204.19 eV per formula unit


## Relaxed crystal structure (±0.03 eV per atom)

Sc2TeO6
Space group P321 (No. 150), 27 atoms in the conventional cell
Cell: a = 8.725 Å, c = 4.784 Å
Sc ×3; neighbours 6 O at 2.05–2.17 Å
Sc ×3; neighbours 6 O at 2.08–2.19 Å
Te ×1; neighbours 6 O at 1.90 Å
Te ×2; neighbours 6 O at 1.91 Å
O ×6; neighbours 1 Te at 1.90 Å, 2 Sc at 2.05–2.19 Å
O ×6; neighbours 1 Te at 1.91 Å, 2 Sc at 2.08–2.17 Å
O ×6; neighbours 1 Te at 1.91 Å, 2 Sc at 2.10–2.16 Å
Volume 105.1 Å³ per formula unit, formation energy −25.34 eV per formula unit